Crystal structure (computed, ±0.7 kcal/mol per atom)

MgAl2Si6O16
Space group P1 (No. 1), 25 atoms in the conventional cell
Cell: a = 4.994 Å, b = 8.528 Å, c = 8.612 Å, α = 84.35 °, β = 88.24 °, γ = 88.36 °
Mg ×1 at 0.4963 0.0705 0.1610
Al ×1 at 0.6958 0.6836 0.3082
Al ×1 at 0.9680 0.1938 0.1805
Si ×1 at 0.8168 0.1856 0.8263
Si ×1 at 0.5078 0.6931 0.6681
Si ×1 at 0.3230 0.3457 0.6774
Si ×1 at 0.0024 0.8291 0.8110
Si ×1 at 0.4719 0.3389 0.3230
Si ×1 at 0.1894 0.8190 0.1539
O ×1 at 0.1182 0.0063 0.1696
O ×1 at 0.6138 0.4973 0.2679
O ×1 at 0.2398 0.8014 0.6869
O ×1 at 0.0255 0.3153 0.7525
O ×1 at 0.1208 0.7795 0.9812
O ×1 at 0.3220 0.3318 0.4920
O ×1 at 0.7691 0.1938 0.0138
O ×1 at 0.6151 0.7199 0.4947
O ×1 at 0.7361 0.7335 0.7879
O ×1 at 0.5245 0.2102 0.7539
O ×1 at 0.4227 0.5123 0.7183
O ×1 at 0.9298 0.0149 0.7947
O ×1 at 0.2586 0.2895 0.1980
O ×1 at 0.5145 0.8281 0.1797
O ×1 at 0.6939 0.1902 0.3131
O ×1 at 0.0369 0.7060 0.2792
Volume 364.7 Å³ per formula unit, formation energy -1822 kcal/mol

* * *

Crystal structures (±0.03 eV/atom)

### MgAl2SiO5
Space group Ccce (No. 68), 144 atoms in the conventional cell, origin choice 2
Cell: a = 16.701 Å, b = 23.812 Å, c = 5.229 Å
Mg ×16 at 0.6119 0.9007 0.9654; neighbours 4 O at 1.86–2.31 Å
Al ×16 at 0.4636 0.2993 0.0538; neighbours 3 O at 1.75–1.98 Å
Al ×16 at 0.6764 0.0203 0.9948; neighbours 3 O at 1.78–1.81 Å
Si ×16 at 0.3036 0.3518 0.8487; neighbours 4 O at 1.56–1.67 Å
O ×16 at 0.3688 0.3073 0.9170; neighbours 1 Si at 1.56 Å, 1 Al at 1.75 Å
O ×16 at 0.2276 0.3507 0.0453; neighbours 2 Si at 1.63–1.67 Å, 1 Mg at 2.31 Å
O ×16 at 0.6262 0.9710 0.7934; neighbours 2 Al at 1.78 Å, 1 Mg at 1.91 Å
O ×16 at 0.5570 0.8350 0.8900; neighbours 2 Al at 1.80–1.98 Å, 1 Mg at 1.86 Å
O ×16 at 0.3455 0.4139 0.8347; neighbours 1 Si at 1.64 Å, 1 Al at 1.81 Å, 1 Mg at 2.08 Å
Volume 130.0 Å³ per formula unit, formation energy -2.641 eV/atom

### MgAl2SiO7
Space group C2/c (No. 15), 88 atoms in the conventional cell
Cell: a = 9.612 Å, b = 5.576 Å, c = 16.776 Å, β = 103.54 °
Mg ×8 at 0.6213 0.1885 0.5391; neighbours 6 O at 1.94–2.31 Å
Al ×8 at 0.2490 0.6774 0.2488; neighbours 6 O at 1.78–2.06 Å
Al ×4 at 0.2500 0.7500 0.0000; neighbours 6 O at 1.81–1.90 Å
Al ×4 at 0.0000 0.9316 0.2500; neighbours 6 O at 1.80–1.97 Å
Si ×8 at 0.9556 0.4311 0.1510; neighbours 4 O at 1.62–1.66 Å
O ×8 at 0.1079 0.6693 0.3150; neighbours 1 Si at 1.62 Å, 2 Al at 1.94–1.97 Å
O ×8 at 0.8671 0.4263 0.3273; neighbours 1 Si at 1.66 Å, 2 Al at 2.04–2.06 Å, 1 Mg at 2.31 Å
O ×8 at 0.6482 0.4294 0.2018; neighbours 3 Al at 1.78 Å
O ×8 at 0.9226 0.4121 0.0501; neighbours 1 Si at 1.65 Å, 1 Al at 1.90 Å, 2 Mg at 2.04–2.12 Å
O ×8 at 0.6549 0.4686 0.0467; neighbours 1 O at 1.57 Å, 1 Al at 1.81 Å, 1 Mg at 1.94 Å
O ×8 at 0.6779 0.4561 0.4604; neighbours 1 O at 1.57 Å, 1 Al at 1.84 Å, 2 Mg at 2.09–2.15 Å
O ×8 at 0.3912 0.6952 0.1863; neighbours 1 Si at 1.62 Å, 2 Al at 1.91–1.97 Å
Volume 109.3 Å³ per formula unit, formation energy -2.849 eV/atom

### Mg2Al2SiO9
Space group P1 (No. 1), 28 atoms in the conventional cell
Cell: a = 5.416 Å, b = 5.429 Å, c = 12.990 Å, α = 78.23 °, β = 78.00 °, γ = 61.16 °
Mg ×1 at 0.2358 0.2493 0.7072; neighbours 6 O at 1.91–2.31 Å
Mg ×1 at 0.5389 0.5974 0.7055; neighbours 6 O at 1.98–2.52 Å
Mg ×1 at 0.9927 0.1840 0.1303; neighbours 5 O at 1.98–2.15 Å
Mg ×1 at 0.3443 0.4275 0.2732; neighbours 6 O at 2.00–2.31 Å
Al ×1 at 0.5850 0.0052 0.4882; neighbours 4 O at 1.72–1.79 Å
Al ×1 at 0.5126 0.2591 0.9599; neighbours 4 O at 1.72–1.77 Å
Al ×1 at 0.5989 0.7933 0.2771; neighbours 6 O at 1.81–1.97 Å
Al ×1 at 0.8825 0.9539 0.7643; neighbours 6 O at 1.78–1.97 Å
Si ×1 at 0.2620 0.6642 0.4938; neighbours 4 O at 1.60–1.65 Å
Si ×1 at 0.1708 0.9168 0.9538; neighbours 4 O at 1.60–1.65 Å
O ×1 at 0.3159 0.5901 0.0008; neighbours 1 Si at 1.60 Å, 1 Al at 1.72 Å
O ×1 at 0.9346 0.4602 0.3132; neighbours 1 Al at 1.91 Å, 1 Mg at 2.10 Å
O ×1 at 0.3358 0.1104 0.1951; neighbours 1 Al at 1.91 Å, 2 Mg at 2.03–2.19 Å
O ×1 at 0.1546 0.6290 0.7158; neighbours 1 O at 1.54 Å, 1 Al at 1.80 Å, 2 Mg at 1.91–1.98 Å
O ×1 at 0.9255 0.8523 0.5206; neighbours 1 Si at 1.60 Å, 1 Al at 1.72 Å
O ×1 at 0.9965 0.5815 0.8251; neighbours 1 O at 1.54 Å, 1 Al at 1.85 Å, 1 Mg at 2.31 Å
O ×1 at 0.4345 0.7723 0.5493; neighbours 1 Si at 1.65 Å, 1 Al at 1.79 Å, 1 Mg at 2.12 Å
O ×1 at 0.6028 0.2533 0.8225; neighbours 2 Al at 1.75–1.78 Å, 1 Mg at 2.09 Å
O ×1 at 0.6209 0.9172 0.7009; neighbours 1 Al at 1.88 Å, 2 Mg at 1.98 Å
O ×1 at 0.8426 0.0847 0.0114; neighbours 1 Si at 1.65 Å, 1 Al at 1.77 Å, 1 Mg at 2.15 Å
O ×1 at 0.1836 0.9585 0.8253; neighbours 1 Si at 1.63 Å, 1 Al at 1.97 Å, 2 Mg at 2.05–2.52 Å
O ×1 at 0.5686 0.0524 0.3534; neighbours 2 Al at 1.73–1.81 Å, 1 Mg at 2.00 Å
O ×1 at 0.3541 0.6768 0.3665; neighbours 1 Si at 1.62 Å, 1 Al at 1.84 Å, 1 Mg at 2.02 Å
O ×1 at 0.9499 0.8193 0.2125; neighbours 1 Al at 1.97 Å, 2 Mg at 2.14–2.31 Å
O ×1 at 0.3094 0.0750 0.9999; neighbours 1 Si at 1.64 Å, 1 Al at 1.76 Å, 1 Mg at 2.09 Å
O ×1 at 0.8970 0.2525 0.6682; neighbours 1 Al at 1.86 Å, 2 Mg at 1.99 Å
O ×1 at 0.3616 0.3303 0.5430; neighbours 1 Si at 1.65 Å, 1 Al at 1.78 Å, 1 Mg at 2.12 Å
O ×1 at 0.6693 0.5221 0.1884; neighbours 1 Al at 1.90 Å, 2 Mg at 1.98–2.10 Å
Volume 162.4 Å³ per formula unit, formation energy -2.451 eV/atom

### Mg2Al2SiO9
Space group P2_1 (No. 4), 28 atoms in the conventional cell
Cell: a = 5.265 Å, b = 12.120 Å, c = 5.539 Å, β = 118.14 °
Mg ×2 at 0.9279 0.5121 0.5099; neighbours 6 O at 1.96–2.16 Å
Mg ×2 at 0.2669 0.5274 0.1478; neighbours 6 O at 2.01–2.50 Å
Al ×2 at 0.5545 0.5082 0.7874; neighbours 6 O at 1.85–1.92 Å
Al ×2 at 0.7486 0.7877 0.1626; neighbours 4 O at 1.74–1.79 Å
Si ×2 at 0.4327 0.7882 0.5080; neighbours 4 O at 1.61–1.67 Å
O ×2 at 0.2675 0.5821 0.4912; neighbours 1 Al at 1.85 Å, 2 Mg at 2.01 Å
O ×2 at 0.8908 0.5827 0.8166; neighbours 1 Al at 1.92 Å, 2 Mg at 1.99–2.08 Å
O ×2 at 0.6593 0.5610 0.1377; neighbours 1 O at 1.57 Å, 1 Al at 1.86 Å, 2 Mg at 1.96–2.13 Å
O ×2 at 0.1840 0.9522 0.8703; neighbours 1 O at 1.57 Å, 1 Al at 1.87 Å, 2 Mg at 2.03–2.50 Å
O ×2 at 0.4301 0.9260 0.4874; neighbours 1 Si at 1.67 Å, 1 Al at 1.85 Å, 2 Mg at 2.16–2.26 Å
O ×2 at 0.1015 0.7531 0.4123; neighbours 1 Si at 1.62 Å, 1 Al at 1.77 Å
O ×2 at 0.6467 0.7574 0.8219; neighbours 1 Si at 1.61 Å, 1 Al at 1.74 Å
O ×2 at 0.5223 0.7401 0.2884; neighbours 1 Si at 1.61 Å, 1 Al at 1.74 Å
O ×2 at 0.7499 0.9347 0.1831; neighbours 2 Al at 1.79–1.91 Å, 2 Mg at 1.98–2.12 Å
Volume 155.8 Å³ per formula unit, formation energy -2.477 eV/atom